# Crystal structures (computed, ±0.05 eV/atom)

BeF2
Space group R-3m (No. 166), 108 atoms in the conventional cell
Cell: a = 13.026 Å, c = 14.235 Å
Be ×36; neighbours 4 F at 1.53 Å
F ×18; neighbours 2 Be at 1.55 Å
F ×18; neighbours 2 Be at 1.54 Å
F ×18; neighbours 2 Be at 1.53 Å
F ×18; neighbours 2 Be at 1.54 Å
Volume 58.1 Å³ per formula unit, formation energy -3.554 eV/atom
Same arrangement of atoms: SiO2

---

Li3Ni4CrO8
Space group C2/m (No. 12), 32 atoms in the conventional cell
Cell: a = 10.078 Å, b = 5.709 Å, c = 5.797 Å, β = 124.90 °
Li ×4; neighbours 6 O at 2.05–2.15 Å
Li ×2; neighbours 6 O at 2.10–2.17 Å
Cr ×2; neighbours 6 O at 1.97 Å
Ni ×2; neighbours 6 O at 2.04–2.07 Å
Ni ×2; neighbours 6 O at 2.03–2.07 Å
Ni ×4; neighbours 6 O at 1.92–2.09 Å
O ×4; neighbours 2 Ni at 1.94 Å, 1 Cr at 1.97 Å, 3 Li at 2.14–2.17 Å
O ×8; neighbours 1 Cr at 1.97 Å, 3 Ni at 2.03–2.09 Å, 2 Li at 2.05–2.10 Å
O ×4; neighbours 4 Ni at 1.92–2.07 Å, 2 Li at 2.15 Å
Volume 136.8 Å³ per formula unit, formation energy -1.688 eV/atom

---

Nd2ReC2
Space group Pnma (No. 62), 20 atoms in the conventional cell
Cell: a = 6.610 Å, b = 5.292 Å, c = 10.102 Å
Nd ×4; neighbours 4 C at 2.60–2.81 Å, 5 Re at 3.24–3.85 Å, 8 Nd at 3.37–3.82 Å
Nd ×4; neighbours 5 C at 2.58–2.66 Å, 5 Re at 3.14–3.66 Å, 10 Nd at 3.51–4.96 Å
Re ×4; neighbours 3 C at 1.92–2.03 Å, 10 Nd at 3.14–3.85 Å
C ×4; neighbours 1 Re at 1.92 Å, 5 Nd at 2.60–2.81 Å
C ×4; neighbours 2 Re at 1.97–2.03 Å, 4 Nd at 2.58–2.66 Å
Volume 88.4 Å³ per formula unit, formation energy -0.367 eV/atom

---

Pb2CCl2O3
Space group P4/mbm (No. 127), 32 atoms in the conventional cell
Cell: a = 8.063 Å, c = 8.815 Å
Pb ×8; neighbours 4 O at 2.34–2.65 Å, 5 Cl at 3.00–3.29 Å
C ×4; neighbours 3 O at 1.28–1.30 Å
Cl ×4; neighbours 4 Pb at 3.01 Å
Cl ×4; neighbours 6 Pb at 3.00–3.29 Å
O ×4; neighbours 1 C at 1.30 Å, 2 Pb at 2.34 Å
O ×8; neighbours 1 C at 1.28 Å, 3 Pb at 2.63–2.65 Å
Volume 143.3 Å³ per formula unit, formation energy -1.393 eV/atom
Same arrangement of atoms: Pb2CBr2O3

---

SmCo3B2
Space group P6/mmm (No. 191), 6 atoms in the conventional cell
Cell: a = 5.064 Å, c = 2.989 Å
Sm ×1; neighbours 6 B at 2.92 Å, 12 Co at 2.94 Å, 2 Sm at 2.99 Å
Co ×3; neighbours 4 B at 2.09 Å, 6 Co at 2.53–2.99 Å, 4 Sm at 2.94 Å
B ×2; neighbours 6 Co at 2.09 Å, 3 Sm at 2.92 Å
Volume 66.4 Å³ per formula unit, formation energy -0.418 eV/atom
Same arrangement of atoms: ScCo3B2, UFe3B2, ZrCo3B2, UCo3B2

---

Ba2MgErRuO6
Space group Immm (No. 71), 22 atoms in the conventional cell
Cell: a = 5.827 Å, b = 5.996 Å, c = 9.069 Å
Ba ×4; neighbours 12 O at 2.80–3.43 Å
Er ×2; neighbours 6 O at 2.14–2.38 Å
Mg ×2; neighbours 4 O at 1.98 Å
Ru ×2; neighbours 6 O at 2.04–2.16 Å
O ×4; neighbours 1 Ru at 2.16 Å, 1 Er at 2.38 Å, 4 Ba at 2.94–3.07 Å
O ×8; neighbours 1 Mg at 1.98 Å, 1 Ru at 2.04 Å, 1 Er at 2.14 Å, 4 Ba at 2.80–3.43 Å
Volume 158.4 Å³ per formula unit, formation energy -2.478 eV/atom

---

PrZnGe
Space group P6_3/mmc (No. 194), 12 atoms in the conventional cell
Cell: a = 4.272 Å, c = 16.325 Å
Pr ×2; neighbours 6 Zn at 3.02 Å, 6 Ge at 3.30 Å, 8 Pr at 4.08–4.27 Å
Pr ×2; neighbours 6 Ge at 3.11 Å, 6 Zn at 3.39 Å, 8 Pr at 4.08–4.27 Å
Zn ×4; neighbours 3 Ge at 2.51 Å, 6 Pr at 3.02–3.39 Å
Ge ×4; neighbours 3 Zn at 2.51 Å, 6 Pr at 3.11–3.30 Å
Volume 64.5 Å³ per formula unit, formation energy -0.796 eV/atom
Same arrangement of atoms: NdZnGe, SmZnGe, YZnGe, TmZnGe

---

C2Sb3NO2F16
Space group P2_1/c (No. 14), 96 atoms in the conventional cell
Cell: a = 9.460 Å, b = 7.288 Å, c = 20.862 Å, β = 94.84 °
Sb ×4; neighbours 6 F at 1.85–2.06 Å
Sb ×4; neighbours 6 F at 1.85–2.08 Å
Sb ×4; neighbours 6 F at 1.83–2.00 Å
C ×4; neighbours 1 O at 1.13 Å, 1 N at 1.25 Å
C ×4; neighbours 1 O at 1.13 Å, 1 N at 1.25 Å
N ×4; neighbours 2 C at 1.25 Å
O ×4; neighbours 1 C at 1.13 Å
O ×4; neighbours 1 C at 1.13 Å
F ×4; neighbours 1 Sb at 1.84 Å
F ×4; neighbours 1 Sb at 1.85 Å
F ×4; neighbours 1 Sb at 1.87 Å
F ×4; neighbours 2 Sb at 1.99–2.08 Å
F ×4; neighbours 1 Sb at 1.86 Å
F ×4; neighbours 1 Sb at 1.86 Å
F ×4; neighbours 1 Sb at 1.85 Å
F ×4; neighbours 1 Sb at 1.85 Å
F ×4; neighbours 1 Sb at 1.86 Å
F ×4; neighbours 1 Sb at 1.86 Å
F ×4; neighbours 2 Sb at 2.00–2.06 Å
F ×4; neighbours 1 Sb at 1.86 Å
F ×4; neighbours 1 Sb at 1.85 Å
F ×4; neighbours 1 Sb at 1.85 Å
F ×4; neighbours 1 Sb at 1.83 Å
F ×4; neighbours 1 Sb at 1.85 Å
Volume 358.3 Å³ per formula unit, formation energy -1.996 eV/atom

---

# Crystal structures (±5 kJ/mol per atom)

### RbK2Na
Space group P1 (No. 1), 4 atoms in the conventional cell
Cell: a = 6.266 Å, b = 6.323 Å, c = 6.525 Å, α = 89.86 °, β = 89.86 °, γ = 89.89 °
K ×1 at 0.3737 0.8746 0.7510; neighbours 4 K at 4.45 Å, 4 Na at 4.49–4.55 Å, 4 Rb at 4.54–4.55 Å
K ×1 at 0.8742 0.3748 0.7513; neighbours 4 K at 4.45 Å, 4 Rb at 4.51–4.54 Å, 4 Na at 4.51–4.57 Å
Rb ×1 at 0.3761 0.3752 0.2511; neighbours 4 Na at 4.45 Å, 8 K at 4.51–4.55 Å
Na ×1 at 0.8760 0.8754 0.2466; neighbours 4 Rb at 4.45 Å, 8 K at 4.49–4.57 Å
Volume 258.6 Å³ per formula unit, formation energy 8 kJ/mol

---

### KEuH2S2O9
Space group P2_1/c (No. 14), 60 atoms in the conventional cell
Cell: a = 10.155 Å, b = 8.212 Å, c = 10.299 Å, β = 118.88 °
K ×4 at 0.2935 0.6689 0.8159; neighbours 10 O at 2.68–3.48 Å
Eu ×4 at 0.7553 0.6417 0.5418; neighbours 8 O at 2.34–2.51 Å
H ×4 at 0.9353 0.9579 0.6335; neighbours 1 O at 0.97 Å
H ×4 at 0.8143 0.9862 0.4726; neighbours 1 O at 0.97 Å
S ×4 at 0.5496 0.6366 0.6838; neighbours 4 O at 1.46–1.48 Å
S ×4 at 0.0049 0.7052 0.4047; neighbours 4 O at 1.45–1.48 Å
O ×4 at 0.5821 0.7068 0.8268; neighbours 1 S at 1.46 Å, 1 Eu at 2.41 Å, 1 K at 2.89 Å
O ×4 at 0.3963 0.5691 0.6156; neighbours 1 S at 1.47 Å, 1 Eu at 2.36 Å, 2 K at 2.85–3.48 Å
O ×4 at 0.5599 0.7620 0.5854; neighbours 1 S at 1.48 Å, 1 Eu at 2.44 Å, 1 K at 2.84 Å
O ×4 at 0.6597 0.5098 0.7005; neighbours 1 S at 1.48 Å, 1 Eu at 2.51 Å, 1 K at 2.86 Å
O ×4 at 0.9465 0.8310 0.2870; neighbours 1 S at 1.48 Å, 1 Eu at 2.34 Å, 1 K at 3.39 Å
O ×4 at 0.0987 0.5960 0.3698; neighbours 1 S at 1.47 Å, 1 Eu at 2.35 Å, 1 K at 3.00 Å
O ×4 at 0.8744 0.6140 0.3951; neighbours 1 S at 1.48 Å, 1 Eu at 2.36 Å, 1 K at 3.07 Å
O ×4 at 0.0910 0.7808 0.5489; neighbours 1 S at 1.45 Å, 1 K at 2.68 Å
O ×4 at 0.8327 0.9278 0.5617; neighbours 2 H at 0.97 Å, 1 Eu at 2.45 Å, 1 K at 2.95 Å
Volume 188.0 Å³ per formula unit, formation energy -2971 kJ/mol

---

### LiTl6Si2O7
Space group P3 (No. 143), 16 atoms in the conventional cell
Cell: a = 8.292 Å, c = 5.010 Å
Li ×1 at 0.6667 0.3333 0.3594
Tl ×3 at 0.5741 0.9565 0.7317; neighbours 3 O at 2.37–2.82 Å
Tl ×3 at 0.7660 0.6978 0.1914; neighbours 3 O at 2.35–2.44 Å
Si ×1 at 0.3333 0.6667 0.2299; neighbours 3 O at 1.58 Å
Si ×1 at 0.0000 0.0000 0.6833; neighbours 4 O at 1.63–1.66 Å
O ×3 at 0.1884 0.7367 0.2480; neighbours 1 Si at 1.58 Å, 3 Tl at 2.44–2.82 Å
O ×3 at 0.1480 0.9390 0.7870; neighbours 1 Si at 1.63 Å, 2 Tl at 2.35–2.37 Å
O ×1 at 0.0000 0.0000 0.3518; neighbours 1 Si at 1.66 Å, 3 Tl at 2.41 Å
Volume 298.3 Å³ per formula unit, formation energy -2243 kJ/mol

---

### CeSe2
Space group P1 (No. 1), 36 atoms in the conventional cell
Cell: a = 8.213 Å, b = 8.796 Å, c = 14.927 Å, α = 90.76 °, β = 90.19 °, γ = 98.92 °
Ce ×1 at 0.9288 0.0614 0.9257; neighbours 8 Se at 2.88–3.19 Å
Ce ×1 at 0.5866 0.8065 0.8212; neighbours 7 Se at 2.74–3.29 Å
Ce ×1 at 0.6135 0.3896 0.9420; neighbours 8 Se at 2.94–3.28 Å
Ce ×1 at 0.0940 0.6271 0.0685; neighbours 7 Se at 2.81–3.81 Å
Ce ×1 at 0.3257 0.1112 0.1287; neighbours 7 Se at 2.85–3.39 Å
Ce ×1 at 0.6291 0.7590 0.1032; neighbours 8 Se at 2.95–3.23 Å
Ce ×1 at 0.0305 0.8848 0.3135; neighbours 9 Se at 2.90–3.95 Å
Ce ×1 at 0.6140 0.3742 0.3062; neighbours 7 Se at 2.91–3.16 Å
Ce ×1 at 0.5196 0.9270 0.3631; neighbours 8 Se at 2.97–3.16 Å
Ce ×1 at 0.8896 0.1759 0.6424; neighbours 7 Se at 2.88–3.32 Å
Ce ×1 at 0.4530 0.5937 0.5775; neighbours 7 Se at 2.88–3.28 Å
Ce ×1 at 0.3705 0.1811 0.7097; neighbours 7 Se at 2.90–3.09 Å
Se ×1 at 0.8289 0.6977 0.9440; neighbours 5 Ce at 2.97–3.19 Å
Se ×1 at 0.9150 0.3330 0.0338; neighbours 3 Ce at 2.81–2.94 Å
Se ×1 at 0.3831 0.6409 0.9496; neighbours 4 Ce at 2.82–3.13 Å
Se ×1 at 0.5680 0.1139 0.5457; neighbours 1 Se at 2.41 Å, 3 Ce at 2.98–3.16 Å
Se ×1 at 0.9996 0.9462 0.5088; neighbours 2 Se at 2.39–2.85 Å, 2 Ce at 2.98–3.06 Å
Se ×1 at 0.7665 0.7637 0.4622; neighbours 1 Se at 2.39 Å, 3 Ce at 3.05–3.28 Å
Se ×1 at 0.5675 0.0273 0.9994; neighbours 5 Ce at 2.94–3.29 Å
Se ×1 at 0.2872 0.1679 0.9057; neighbours 1 Se at 2.41 Å, 4 Ce at 2.96–3.39 Å
Se ×1 at 0.6778 0.1559 0.8021; neighbours 5 Ce at 2.91–3.07 Å
Se ×1 at 0.0011 0.9446 0.1052; neighbours 5 Ce at 2.85–3.23 Å
Se ×1 at 0.6911 0.0910 0.1996; neighbours 1 Se at 2.40 Å, 5 Ce at 3.08–3.95 Å
Se ×1 at 0.3237 0.7964 0.2026; neighbours 5 Ce at 2.97–3.12 Å
Se ×1 at 0.3009 0.1581 0.3248; neighbours 4 Ce at 2.96–3.01 Å
Se ×1 at 0.8321 0.1441 0.3402; neighbours 1 Se at 2.40 Å, 3 Ce at 2.95–3.03 Å
Se ×1 at 0.2227 0.7449 0.4538; neighbours 2 Se at 2.47–2.85 Å, 3 Ce at 3.01–3.09 Å
Se ×1 at 0.8996 0.8895 0.7434; neighbours 3 Ce at 2.82–3.09 Å
Se ×1 at 0.3636 0.8454 0.6895; neighbours 3 Ce at 2.74–2.96 Å
Se ×1 at 0.6974 0.3718 0.5131; neighbours 1 Se at 2.41 Å, 3 Ce at 3.15–3.18 Å
Se ×1 at 0.4133 0.5901 0.3821; neighbours 1 Se at 2.47 Å, 3 Ce at 2.92–2.97 Å
Se ×1 at 0.8500 0.6135 0.2252; neighbours 4 Ce at 2.90–3.08 Å
Se ×1 at 0.4614 0.4300 0.1277; neighbours 5 Ce at 2.85–3.81 Å
Se ×1 at 0.1983 0.3292 0.5741; neighbours 3 Ce at 2.88–2.90 Å
Se ×1 at 0.1217 0.3128 0.8167; neighbours 1 Se at 2.41 Å, 3 Ce at 2.96–3.32 Å
Se ×1 at 0.5742 0.5010 0.7488; neighbours 4 Ce at 2.87–3.09 Å
Volume 88.8 Å³ per formula unit, formation energy -496 kJ/mol